## Relaxed crystal structures (computed, machine-learned potential, ±0.05 eV per atom)

### TiCd
Space group P4/nmm (No. 129), 4 atoms in the conventional cell, origin choice 2
Cell: a = 2.890 Å, c = 8.883 Å
Ti ×2 at 0.2500 0.2500 0.3883; neighbours 8 Ti at 2.85–2.89 Å, 4 Cd at 3.06 Å
Cd ×2 at 0.2500 0.2500 0.8684; neighbours 8 Cd at 2.89–3.10 Å, 4 Ti at 3.06 Å
Volume 37.1 Å³ per formula unit, formation energy -0.18 eV per formula unit
Same arrangement of atoms: MgTi

---

### CdTl3
Space group Fm-3m (No. 225), 16 atoms in the conventional cell
Cell: a = 7.489 Å
Tl ×8 at 0.2500 0.7500 0.7500; neighbours 4 Tl at 3.24 Å, 4 Cd at 3.24 Å
Tl ×4 at 0.0000 0.0000 0.5000; neighbours 8 Tl at 3.24 Å
Cd ×4 at 0.0000 0.5000 0.5000; neighbours 8 Tl at 3.24 Å
Volume 105.0 Å³ per formula unit, formation energy 0.25 eV per formula unit
Same arrangement of atoms: Ga3Si, Mg3Sb, InSb3, CoPb3

---

### YCdTl
Space group F-43m (No. 216), 12 atoms in the conventional cell
Cell: a = 7.047 Å
Y ×4 at 0.5000 0.5000 0.5000; neighbours 4 Cd at 3.05 Å, 4 Tl at 3.05 Å
Tl ×4 at 0.7500 0.2500 0.2500; neighbours 4 Y at 3.05 Å, 6 Cd at 3.52 Å
Cd ×4 at 0.2500 0.2500 0.2500; neighbours 4 Y at 3.05 Å, 6 Tl at 3.52 Å
Volume 87.5 Å³ per formula unit, formation energy 0.19 eV per formula unit
Same arrangement of atoms: KNaSb, ZrCoSb, VRhSb, ZrNiSn